## Crystal structures (computed, ±5 kJ/mol per atom)

### Pb5Ge3O11
Space group P-6 (No. 174), 57 atoms in the conventional cell
Cell: a = 10.154 Å, c = 10.595 Å
Ge ×6 at 0.3188 0.0457 0.6530; neighbours 4 O at 1.72–1.81 Å
Ge ×3 at 0.7183 0.0570 0.0000; neighbours 4 O at 1.75 Å
Pb ×3 at 0.5854 0.6661 0.0000; neighbours 6 O at 2.16–2.68 Å
Pb ×2 at 0.6667 0.3333 0.1742; neighbours 9 O at 2.39–3.03 Å
Pb ×6 at 0.0740 0.6673 0.6825; neighbours 4 O at 2.19–2.82 Å
Pb ×2 at 0.0000 0.0000 0.8389; neighbours 6 O at 2.40–2.79 Å
Pb ×1 at 0.6667 0.3333 0.5000; neighbours 6 O at 2.45 Å
Pb ×1 at 0.0000 0.0000 0.5000; neighbours 9 O at 2.63–2.96 Å
O ×6 at 0.2259 0.1527 0.3415; neighbours 1 Ge at 1.76 Å, 3 Pb at 2.26–2.79 Å
O ×3 at 0.8153 0.9548 0.0000; neighbours 1 Ge at 1.75 Å, 3 Pb at 2.40–2.68 Å
O ×6 at 0.6590 0.7582 0.2351; neighbours 1 Ge at 1.74 Å, 2 Pb at 2.29–2.63 Å
O ×6 at 0.6408 0.4862 0.6670; neighbours 1 Ge at 1.72 Å, 3 Pb at 2.39–2.82 Å
O ×6 at 0.4169 0.4079 0.1272; neighbours 1 Ge at 1.75 Å, 3 Pb at 2.19–3.03 Å
O ×3 at 0.0445 0.3112 0.5000; neighbours 2 Ge at 1.81 Å, 1 Pb at 2.96 Å
O ×3 at 0.8396 0.2538 0.0000; neighbours 1 Ge at 1.75 Å, 3 Pb at 2.16–2.93 Å
Volume 315.3 Å³ per formula unit, formation energy -2860 kJ/mol

### HfO2
Space group P1 (No. 1), 102 atoms in the conventional cell
Cell: a = 10.762 Å, b = 10.846 Å, c = 10.936 Å, α = 90.99 °, β = 93.88 °, γ = 91.20 °
Hf: neighbours 5 to 8 O at 1.88–2.96 Å
O: neighbours 2 to 5 Hf at 1.88–2.96 Å
Volume 37.4 Å³ per formula unit, formation energy -1054 kJ/mol

### Mn3AlN
Space group Pm-3m (No. 221), 5 atoms in the conventional cell
Cell: a = 3.828 Å
Mn ×3 at 0.5000 0.0000 0.0000; neighbours 2 N at 1.91 Å, 4 Al at 2.71 Å, 8 Mn at 2.71 Å
Al ×1 at 0.5000 0.5000 0.5000; neighbours 12 Mn at 2.71 Å
N ×1 at 0.0000 0.0000 0.0000; neighbours 6 Mn at 1.91 Å
Volume 56.1 Å³ per formula unit, formation energy -167 kJ/mol
Same arrangement of atoms: Mn3PtN, Tb3TlC, Mn3GaN, Fe3SnC

### CdCN3SBr2O
Space group P1 (No. 1), 18 atoms in the conventional cell
Cell: a = 7.223 Å, b = 8.496 Å, c = 8.528 Å, α = 117.80 °, β = 99.91 °, γ = 99.54 °
Cd ×1 at 0.6347 0.6638 0.3000; neighbours 1 N at 2.36 Å, 3 Br at 2.50–2.60 Å
Cd ×1 at 0.1334 0.7947 0.1610; neighbours 1 N at 2.37 Å, 3 Br at 2.50–2.60 Å
C ×1 at 0.3604 0.2259 0.5583; neighbours 1 N at 1.16 Å, 1 S at 1.76 Å
C ×1 at 0.8569 0.0617 0.7291; neighbours 1 N at 1.16 Å, 1 S at 1.76 Å
S ×1 at 0.5214 0.4412 0.7350; neighbours 1 O at 1.48 Å, 1 C at 1.76 Å
S ×1 at 0.0160 0.2386 0.9450; neighbours 1 O at 1.48 Å, 1 C at 1.76 Å
Br ×1 at 0.4873 0.8180 0.1295; neighbours 2 Cd at 2.58–2.60 Å
Br ×1 at 0.9891 0.6332 0.3235; neighbours 2 Cd at 2.59 Å
Br ×1 at 0.4119 0.4184 0.3177; neighbours 1 Cd at 2.50 Å
Br ×1 at 0.9116 0.8175 0.9181; neighbours 1 Cd at 2.50 Å
N ×1 at 0.2556 0.0833 0.4421; neighbours 1 C at 1.16 Å, 1 Cd at 2.37 Å
N ×1 at 0.7532 0.9454 0.5862; neighbours 1 C at 1.16 Å, 1 Cd at 2.36 Å
N ×1 at 0.4036 0.8814 0.7567; neighbours 1 N at 1.10 Å
N ×1 at 0.9026 0.2518 0.3737; neighbours 1 N at 1.10 Å
N ×1 at 0.3333 0.9935 0.7872; neighbours 1 N at 1.10 Å
N ×1 at 0.8361 0.2825 0.4875; neighbours 1 N at 1.10 Å
O ×1 at 0.5989 0.4045 0.8835; neighbours 1 S at 1.48 Å
O ×1 at 0.0910 0.3889 0.9100; neighbours 1 S at 1.48 Å
Volume 218.7 Å³ per formula unit, formation energy -172 kJ/mol

### Pr4Fe3B6
Space group R-3m (No. 166), 39 atoms in the conventional cell
Cell: a = 5.347 Å, c = 22.504 Å
Pr ×6 at 0.6667 0.3333 0.0759; neighbours 6 B at 2.71 Å, 7 Pr at 3.09–4.61 Å, 7 Fe at 3.20–3.53 Å
Pr ×6 at 0.3333 0.6667 0.2574; neighbours 6 B at 2.71 Å, 8 Pr at 3.09–4.61 Å, 6 Fe at 3.20–3.53 Å
Fe ×3 at 0.6667 0.3333 0.3333; neighbours 2 Fe at 2.56 Å, 12 Pr at 3.53 Å
Fe ×6 at 0.6667 0.3333 0.2195; neighbours 6 B at 2.14 Å, 1 Fe at 2.56 Å, 7 Pr at 3.20–3.23 Å
B ×18 at 0.6659 0.6667 0.1667; neighbours 3 B at 1.78 Å, 2 Fe at 2.14 Å, 4 Pr at 2.71 Å
Volume 185.8 Å³ per formula unit, formation energy -449 kJ/mol
Same arrangement of atoms: Sm4Fe3B6, Ce4Fe3B6, Tb4Fe3B6, Ce4Co3B6

### La2CeSi2S8I
Space group C2/c (No. 15), 56 atoms in the conventional cell
Cell: a = 15.903 Å, b = 7.889 Å, c = 10.863 Å, β = 97.88 °
La ×8 at 0.6967 0.6199 0.6803; neighbours 8 S at 2.93–3.10 Å, 1 I at 3.43 Å
Ce ×4 at 0.5000 0.0949 0.7500; neighbours 8 S at 2.89–3.27 Å, 1 I at 3.29 Å
Si ×8 at 0.6590 0.9640 0.0298; neighbours 4 S at 2.10–2.12 Å
S ×8 at 0.6449 0.7577 0.1477; neighbours 1 Si at 2.10 Å, 1 Ce at 2.93 Å, 2 La at 3.08–3.10 Å
S ×8 at 0.5669 0.1529 0.0431; neighbours 1 Si at 2.11 Å, 1 La at 2.98 Å, 2 Ce at 3.25–3.27 Å
S ×8 at 0.6489 0.8990 0.8404; neighbours 1 Si at 2.10 Å, 1 Ce at 2.89 Å, 2 La at 2.97–3.04 Å
S ×8 at 0.7812 0.0698 0.0852; neighbours 1 Si at 2.12 Å, 3 La at 2.93–3.04 Å
I ×4 at 0.0000 0.9881 0.2500; neighbours 1 Ce at 3.29 Å, 2 La at 3.43 Å
Volume 337.5 Å³ per formula unit, formation energy -2401 kJ/mol

---

## Crystal structures (±3 kJ/mol per atom)

### Pb3GeO5
Space group P2_1 (No. 4), 18 atoms in the conventional cell
Cell: a = 5.241 Å, b = 10.416 Å, c = 5.466 Å, β = 92.96 °
Ge ×2 at 0.9795 0.2429 0.5492; neighbours 4 O at 1.75–1.77 Å
Pb ×2 at 0.9751 1.0000 0.0457; neighbours 4 O at 2.19–2.55 Å
Pb ×2 at 0.4937 0.7504 0.9793; neighbours 4 O at 2.20–2.57 Å
Pb ×2 at 0.5138 0.5143 0.4960; neighbours 5 O at 2.28–3.00 Å
O ×2 at 0.9293 0.4083 0.5271; neighbours 1 Ge at 1.75 Å, 2 Pb at 2.44–2.55 Å
O ×2 at 0.3776 0.0542 0.1015; neighbours 3 Pb at 2.19–2.28 Å
O ×2 at 0.8302 0.1591 0.3016; neighbours 1 Ge at 1.76 Å, 3 Pb at 2.32–2.64 Å
O ×2 at 0.3075 0.2077 0.5897; neighbours 1 Ge at 1.76 Å, 2 Pb at 2.28–2.57 Å
O ×2 at 0.8386 0.1821 0.8119; neighbours 1 Ge at 1.77 Å, 3 Pb at 2.25–3.00 Å
Volume 149.0 Å³ per formula unit, formation energy -1252 kJ/mol

### HoBO3
Space group R32 (No. 155), 15 atoms in the conventional cell
Cell: a = 4.859 Å, c = 8.678 Å
Ho ×3 at 0.6667 0.3333 0.8333; neighbours 6 O at 2.27 Å
B ×3 at 0.6667 0.3333 0.3333; neighbours 3 O at 1.38 Å
O ×9 at 0.3835 0.3333 0.3333; neighbours 1 B at 1.38 Å, 2 Ho at 2.27 Å
Volume 59.2 Å³ per formula unit, formation energy -1642 kJ/mol
Same arrangement of atoms: CdCO3

### Cs3I
Space group P2_1/m (No. 11), 8 atoms in the conventional cell
Cell: a = 9.657 Å, b = 4.924 Å, c = 13.156 Å, β = 91.08 °
Cs ×2 at 0.7472 0.7500 0.4792; neighbours 3 I at 3.85–3.89 Å
Cs ×2 at 0.8638 0.7500 0.8232; neighbours 2 I at 4.02 Å
Cs ×2 at 0.3822 0.7500 0.8379; neighbours 2 I at 3.91 Å
I ×2 at 0.6004 0.2500 0.6748; neighbours 7 Cs at 3.85–4.02 Å
Volume 312.7 Å³ per formula unit, formation energy -315 kJ/mol

---

## Polymorphs of Ca2InPb (±0.6 kcal/mol)

a) Fm-3m, 115.4 Å³ per formula unit, relative energy 0.4 kcal/mol; a = 7.728 Å
   Ca (0.750, 0.750, 0.750): 4 In at 3.35 Å, 4 Pb at 3.35 Å, 6 Ca at 3.86 Å
   In (0.500, 0.000, 0.000): 8 Ca at 3.35 Å
   Pb (0.500, 0.500, 0.000): 8 Ca at 3.35 Å
b) P4/mmm, 115.3 Å³ per formula unit, relative energy 0.0 kcal/mol; a = 5.436 Å, c = 3.901 Å
   Ca (0.500, 0.000, 0.500): 4 Pb at 3.35 Å, 4 In at 3.35 Å, 6 Ca at 3.84–3.90 Å
   In (0.000, 0.000, 0.000): 8 Ca at 3.35 Å
   Pb (0.500, 0.500, 0.000): 8 Ca at 3.35 Å